# Lowest-energy products of mixtures of solids, 0 K (calculated)

CaTe + Sb2Te3: no products of lower energy found
HoI3 + PbI2: no products of lower energy found
SrF2 + CeF4: no products of lower energy found
MgBr2 + Ga: no products of lower energy found
CaBr2 + GeBr4: no products of lower energy found
AcCl3 + 3 Li = Ac + 3 LiCl   -29 ± 3 kcal/mol
NiCl2 + TcCl4: no products of lower energy found
2 IrBr3 + 3 Ca = 2 Ir + 3 CaBr2   -413 ± 5 kcal/mol
PbS + MgS: no products of lower energy found
Cr2Te3 + ZnTe: no products of lower energy found

2 Al2O3 + 5 Zr → 2 ZrAl2 + 3 ZrO2
Formation energies (eV): Al2O3 -17.463; Zr 0.000; ZrAl2 -1.691; ZrO2 -11.399.
ΔE = 2×(-1.691) + 3×(-11.399) − 2×(-17.463) − 5×(0.000) ≈ -2.65 ± 0.3 eV

MgS + US3: no products of lower energy found

6 K2O + 3 Mn → 7 K + K2Mn2O3 + K3MnO3
Formation energies (eV): K2O -3.63; Mn 0.00; K 0.00; K2Mn2O3 -12.54; K3MnO3 -12.06.
ΔE = 7×(0.00) + 1×(-12.54) + 1×(-12.06) − 6×(-3.63) − 3×(0.00) = -2.82 ± 0.4 eV

2 Sb2Te3 + 3 Ti → 4 Sb + 3 TiTe2
Formation energies (eV): Sb2Te3 -0.579; Ti 0.000; Sb 0.000; TiTe2 -2.403.
ΔE = 4×(0.000) + 3×(-2.403) − 2×(-0.579) − 3×(0.000) ≈ -6.05 ± 0.5 eV

3 Rb2O + 2 Pm → 6 Rb + Pm2O3
Formation energies (eV): Rb2O -3.358; Pm 0.000; Rb 0.000; Pm2O3 -19.013.
ΔE = 6×(0.000) + 1×(-19.013) − 3×(-3.358) − 2×(0.000) ≈ -8.94 ± 0.2 eV

2 Tl2O + Sn → 4 Tl + SnO2
Formation energies (eV): Tl2O -1.684; Sn 0.000; Tl 0.000; SnO2 -5.995.
ΔE = 4×(0.000) + 1×(-5.995) − 2×(-1.684) − 1×(0.000) ≈ -2.63 ± 0.14 eV

SnS + PbS → PbSnS2
Formation energies (eV): SnS -1.06; PbS -0.99; PbSnS2 -2.06.
ΔE = 1×(-2.06) − 1×(-1.06) − 1×(-0.99) = -0.01 ± 0.09 eV

BaBr2 + SbBr3: no products of lower energy found

NbCl5 + EuCl2: no products of lower energy found

Tm2S3 + ZrS2: no products of lower energy found

TbF3 + Hf: no products of lower energy found

Ag2Te + Gd2Te3: no products of lower energy found

Ir2S3 + PdS: no products of lower energy found